Crystal structures (calculated, ±3 kJ/mol per atom)

### CuMn2P3O12
Space group P-1 (No. 2), 36 atoms in the conventional cell
Cell: a = 8.085 Å, b = 8.308 Å, c = 8.357 Å, α = 117.43 °, β = 91.88 °, γ = 118.69 °
Mn ×2 at 0.1393 0.7109 0.8516; neighbours 6 O at 1.86–2.34 Å
Mn ×2 at 0.3575 0.2842 0.6437; neighbours 6 O at 1.82–1.95 Å
Cu ×1 at 0.0000 0.0000 0.0000; neighbours 6 O at 1.95–2.25 Å
Cu ×1 at 0.5000 0.0000 0.5000; neighbours 6 O at 2.00–2.44 Å
P ×2 at 0.7548 0.5207 0.9710; neighbours 4 O at 1.50–1.54 Å
P ×2 at 0.0547 0.7949 0.5405; neighbours 4 O at 1.49–1.59 Å
P ×2 at 0.4620 0.2197 0.2565; neighbours 4 O at 1.51–1.58 Å
O ×2 at 0.3124 0.3615 0.8743; neighbours 1 P at 1.52 Å, 1 Mn at 1.84 Å
O ×2 at 0.4630 0.5426 0.6613; neighbours 1 P at 1.52 Å, 1 Mn at 1.82 Å
O ×2 at 0.9297 0.7051 0.9632; neighbours 1 P at 1.54 Å, 1 Mn at 1.95 Å, 1 Cu at 2.09 Å
O ×2 at 0.1067 0.1726 0.5049; neighbours 1 P at 1.52 Å, 1 Mn at 1.83 Å
O ×2 at 0.8045 0.3841 0.0049; neighbours 1 P at 1.50 Å, 1 Mn at 1.86 Å
O ×2 at 0.5995 0.3573 0.7691; neighbours 1 P at 1.54 Å, 1 Mn at 1.85 Å, 1 Cu at 2.44 Å
O ×2 at 0.0529 0.8150 0.7323; neighbours 1 P at 1.53 Å, 1 Mn at 1.89 Å, 1 Cu at 2.25 Å
O ×2 at 0.2667 0.9923 0.5786; neighbours 1 P at 1.59 Å, 1 Mn at 1.94 Å, 1 Cu at 2.00 Å
O ×2 at 0.3862 0.8275 0.8101; neighbours 1 P at 1.51 Å, 1 Mn at 1.88 Å
O ×2 at 0.4396 0.1758 0.4215; neighbours 1 P at 1.58 Å, 1 Mn at 1.95 Å, 1 Cu at 2.09 Å
O ×2 at 0.7372 0.9311 0.9011; neighbours 1 P at 1.52 Å, 1 Cu at 1.95 Å, 1 Mn at 2.34 Å
O ×2 at 0.9643 0.4054 0.6126; neighbours 1 P at 1.49 Å, 1 Mn at 2.03 Å
Volume 206.5 Å³ per formula unit, formation energy -3665 kJ/mol

### CuMn2Ti3P6O24
Space group P1 (No. 1), 36 atoms in the conventional cell
Cell: a = 8.436 Å, b = 8.498 Å, c = 8.505 Å, α = 119.58 °, β = 119.58 °, γ = 90.09 °
Ti ×1 at 0.1434 0.8556 0.7119; neighbours 6 O at 1.86–2.05 Å
Ti ×1 at 0.3520 0.6455 0.2930; neighbours 6 O at 1.83–2.02 Å
Ti ×1 at 0.6465 0.3520 0.7040; neighbours 6 O at 1.85–2.10 Å
Mn ×1 at 0.9968 0.0068 0.0082; neighbours 6 O at 2.10–2.27 Å
Mn ×1 at 0.4958 0.5005 0.0003; neighbours 6 O at 2.19–2.30 Å
Cu ×1 at 0.8614 0.1472 0.2949; neighbours 6 O at 1.92–2.31 Å
P ×1 at 0.5400 0.7431 0.7861; neighbours 4 O at 1.49–1.54 Å
P ×1 at 0.9525 0.4584 0.2068; neighbours 4 O at 1.51–1.54 Å
P ×1 at 0.2508 0.0462 0.5043; neighbours 4 O at 1.51–1.54 Å
P ×1 at 0.7518 0.9550 0.4971; neighbours 4 O at 1.48–1.55 Å
P ×1 at 0.0521 0.5472 0.7948; neighbours 4 O at 1.47–1.56 Å
P ×1 at 0.4593 0.2454 0.2012; neighbours 4 O at 1.48–1.56 Å
O ×1 at 0.3281 0.8872 0.4089; neighbours 1 P at 1.53 Å, 1 Ti at 1.85 Å
O ×1 at 0.4683 0.6558 0.5466; neighbours 1 P at 1.53 Å, 1 Ti at 1.83 Å
O ×1 at 0.9199 0.9510 0.6853; neighbours 1 P at 1.55 Å, 1 Ti at 2.01 Å, 1 Mn at 2.27 Å
O ×1 at 0.1066 0.5111 0.1793; neighbours 1 P at 1.53 Å, 1 Ti at 1.86 Å
O ×1 at 0.7999 0.9830 0.3646; neighbours 1 P at 1.48 Å, 1 Cu at 1.92 Å
O ×1 at 0.5923 0.7595 0.3410; neighbours 1 P at 1.54 Å, 1 Ti at 2.00 Å, 1 Mn at 2.30 Å
O ×1 at 0.0501 0.7402 0.8197; neighbours 1 P at 1.55 Å, 1 Ti at 2.00 Å, 1 Mn at 2.24 Å
O ×1 at 0.2463 0.5882 0.9979; neighbours 1 P at 1.55 Å, 1 Ti at 1.98 Å, 1 Mn at 2.23 Å
O ×1 at 0.3777 0.8080 0.8095; neighbours 1 P at 1.54 Å, 1 Ti at 1.86 Å
O ×1 at 0.4249 0.4093 0.1686; neighbours 1 P at 1.55 Å, 1 Ti at 2.02 Å, 1 Mn at 2.22 Å
O ×1 at 0.7270 0.8995 0.9325; neighbours 1 P at 1.49 Å, 1 Mn at 2.10 Å, 1 Cu at 2.31 Å
O ×1 at 0.9987 0.6266 0.4296; neighbours 1 P at 1.54 Å, 1 Ti at 1.88 Å
O ×1 at 0.0417 0.3983 0.5981; neighbours 1 P at 1.47 Å, 1 Cu at 2.05 Å
O ×1 at 0.2648 0.0811 0.0307; neighbours 1 P at 1.55 Å, 1 Ti at 2.05 Å, 1 Mn at 2.24 Å
O ×1 at 0.5583 0.5830 0.8241; neighbours 1 P at 1.54 Å, 1 Ti at 2.06 Å, 1 Mn at 2.20 Å
O ×1 at 0.6179 0.1939 0.1778; neighbours 1 P at 1.48 Å, 1 Cu at 1.93 Å
O ×1 at 0.7569 0.4401 0.0267; neighbours 1 P at 1.54 Å, 1 Ti at 2.10 Å, 1 Mn at 2.19 Å
O ×1 at 0.9532 0.2719 0.1872; neighbours 1 P at 1.51 Å, 1 Cu at 2.05 Å, 1 Mn at 2.17 Å
O ×1 at 0.4134 0.2394 0.6781; neighbours 1 P at 1.54 Å, 1 Ti at 2.05 Å, 1 Mn at 2.24 Å
O ×1 at 0.1913 0.0072 0.6291; neighbours 1 P at 1.54 Å, 1 Ti at 1.87 Å
O ×1 at 0.8809 0.4914 0.8016; neighbours 1 P at 1.56 Å, 1 Ti at 1.85 Å
O ×1 at 0.0873 0.0452 0.3157; neighbours 1 P at 1.51 Å, 1 Cu at 2.06 Å, 1 Mn at 2.17 Å
O ×1 at 0.5049 0.3075 0.4285; neighbours 1 P at 1.56 Å, 1 Ti at 1.85 Å
O ×1 at 0.6874 0.1185 0.6161; neighbours 1 P at 1.55 Å, 1 Ti at 1.85 Å
Volume 436.3 Å³ per formula unit, formation energy -9077 kJ/mol

### Cu2MnTi3P6O24
Space group P1 (No. 1), 36 atoms in the conventional cell
Cell: a = 8.290 Å, b = 8.483 Å, c = 8.518 Å, α = 118.61 °, β = 90.99 °, γ = 119.16 °
Ti ×1 at 0.8578 0.2953 0.1516; neighbours 6 O at 1.85–2.18 Å
Ti ×1 at 0.6326 0.7164 0.3519; neighbours 6 O at 1.86–1.99 Å
Ti ×1 at 0.3536 0.2707 0.6296; neighbours 6 O at 1.84–1.99 Å
Mn ×1 at 0.1377 0.7057 0.8484; neighbours 6 O at 1.87–2.26 Å
Cu ×1 at 0.0004 0.0018 0.9967; neighbours 6 O at 1.98–2.33 Å
Cu ×1 at 0.5733 0.0626 0.6204; neighbours 4 O at 1.96–2.45 Å
P ×1 at 0.4469 0.2159 0.2456; neighbours 4 O at 1.52–1.55 Å
P ×1 at 0.0454 0.7881 0.5365; neighbours 4 O at 1.51–1.55 Å
P ×1 at 0.7575 0.5188 0.9658; neighbours 4 O at 1.51–1.54 Å
P ×1 at 0.2407 0.4805 0.0236; neighbours 4 O at 1.51–1.56 Å
P ×1 at 0.9473 0.2071 0.4570; neighbours 4 O at 1.49–1.54 Å
P ×1 at 0.5473 0.7839 0.7565; neighbours 4 O at 1.51–1.55 Å
O ×1 at 0.6866 0.6262 0.1179; neighbours 1 P at 1.51 Å, 1 Ti at 1.91 Å
O ×1 at 0.5064 0.4440 0.3155; neighbours 1 P at 1.52 Å, 1 Ti at 1.86 Å
O ×1 at 0.0724 0.3017 0.0407; neighbours 1 P at 1.56 Å, 1 Ti at 2.02 Å, 1 Cu at 2.14 Å
O ×1 at 0.8799 0.8022 0.4841; neighbours 1 P at 1.51 Å, 1 Ti at 1.92 Å
O ×1 at 0.1807 0.6043 0.9859; neighbours 1 P at 1.51 Å, 1 Mn at 1.87 Å
O ×1 at 0.3998 0.6451 0.2171; neighbours 1 P at 1.53 Å, 1 Ti at 1.88 Å
O ×1 at 0.9445 0.1876 0.2674; neighbours 1 P at 1.54 Å, 1 Ti at 1.95 Å, 1 Cu at 2.30 Å
O ×1 at 0.7547 0.0111 0.4238; neighbours 1 P at 1.53 Å, 1 Ti at 1.92 Å, 1 Cu at 2.30 Å
O ×1 at 0.6128 0.1938 0.1815; neighbours 1 P at 1.55 Å, 1 Ti at 1.86 Å
O ×1 at 0.5729 0.8181 0.5932; neighbours 1 P at 1.55 Å, 1 Cu at 1.97 Å, 1 Ti at 1.99 Å
O ×1 at 0.2553 0.0539 0.0813; neighbours 1 P at 1.52 Å, 1 Cu at 1.98 Å, 1 Mn at 2.26 Å
O ×1 at 0.0073 0.5696 0.3751; neighbours 1 P at 1.55 Å, 1 Ti at 1.85 Å
O ×1 at 0.9681 0.4085 0.6083; neighbours 1 P at 1.49 Å, 1 Mn at 2.01 Å
O ×1 at 0.7438 0.9618 0.9228; neighbours 1 P at 1.55 Å, 1 Cu at 2.02 Å, 1 Ti at 2.18 Å
O ×1 at 0.4298 0.1817 0.4057; neighbours 1 P at 1.52 Å, 1 Ti at 1.93 Å
O ×1 at 0.3870 0.8115 0.8133; neighbours 1 P at 1.51 Å, 1 Mn at 1.91 Å
O ×1 at 0.2406 0.9728 0.5603; neighbours 1 P at 1.53 Å, 1 Ti at 1.96 Å, 1 Cu at 2.45 Å
O ×1 at 0.0519 0.8034 0.7231; neighbours 1 P at 1.53 Å, 1 Mn at 1.93 Å, 1 Cu at 2.33 Å
O ×1 at 0.5968 0.3388 0.7715; neighbours 1 P at 1.54 Å, 1 Cu at 1.96 Å, 1 Ti at 1.99 Å
O ×1 at 0.8207 0.3991 0.0119; neighbours 1 P at 1.53 Å, 1 Ti at 1.88 Å
O ×1 at 0.1189 0.1949 0.5055; neighbours 1 P at 1.54 Å, 1 Ti at 1.84 Å
O ×1 at 0.9217 0.6979 0.9509; neighbours 1 P at 1.53 Å, 1 Mn at 1.99 Å, 1 Cu at 2.15 Å
O ×1 at 0.5035 0.5630 0.6930; neighbours 1 P at 1.52 Å, 1 Ti at 1.92 Å
O ×1 at 0.3033 0.3624 0.8667; neighbours 1 P at 1.52 Å, 1 Ti at 1.92 Å
Volume 434.1 Å³ per formula unit, formation energy -8713 kJ/mol

### CuMn2V3P6O24
Space group P1 (No. 1), 36 atoms in the conventional cell
Cell: a = 8.375 Å, b = 8.413 Å, c = 8.448 Å, α = 119.36 °, β = 90.50 °, γ = 119.21 °
Mn ×1 at 0.9970 0.0057 0.0076; neighbours 6 O at 2.10–2.24 Å
Mn ×1 at 0.4990 0.0046 0.5013; neighbours 6 O at 2.18–2.26 Å
V ×1 at 0.3556 0.2936 0.6434; neighbours 6 O at 1.79–1.98 Å
V ×1 at 0.1417 0.7121 0.8596; neighbours 6 O at 1.83–2.00 Å
V ×1 at 0.6480 0.7099 0.3559; neighbours 6 O at 1.80–2.05 Å
Cu ×1 at 0.8619 0.2933 0.1483; neighbours 6 O at 1.90–2.30 Å
P ×1 at 0.4591 0.2016 0.2438; neighbours 4 O at 1.48–1.56 Å
P ×1 at 0.7502 0.4967 0.9578; neighbours 4 O at 1.49–1.55 Å
P ×1 at 0.0512 0.7973 0.5480; neighbours 4 O at 1.47–1.57 Å
P ×1 at 0.9554 0.2106 0.4617; neighbours 4 O at 1.52–1.54 Å
P ×1 at 0.2538 0.5029 0.0432; neighbours 4 O at 1.51–1.55 Å
P ×1 at 0.5376 0.7829 0.7427; neighbours 4 O at 1.49–1.54 Å
O ×1 at 0.6901 0.6229 0.1208; neighbours 1 P at 1.54 Å, 1 V at 1.86 Å
O ×1 at 0.8765 0.8077 0.4977; neighbours 1 P at 1.57 Å, 1 V at 1.80 Å
O ×1 at 0.5006 0.4269 0.3032; neighbours 1 P at 1.55 Å, 1 V at 1.86 Å
O ×1 at 0.2635 0.0269 0.0769; neighbours 1 P at 1.55 Å, 1 V at 2.00 Å, 1 Mn at 2.20 Å
O ×1 at 0.6170 0.1733 0.1952; neighbours 1 P at 1.48 Å, 1 Cu at 1.94 Å
O ×1 at 0.4222 0.1675 0.4083; neighbours 1 P at 1.56 Å, 1 V at 1.98 Å, 1 Mn at 2.19 Å
O ×1 at 0.9204 0.6831 0.9507; neighbours 1 P at 1.55 Å, 1 V at 1.96 Å, 1 Mn at 2.24 Å
O ×1 at 0.5908 0.3398 0.7598; neighbours 1 P at 1.55 Å, 1 V at 1.96 Å, 1 Mn at 2.26 Å
O ×1 at 0.9938 0.4306 0.6277; neighbours 1 P at 1.54 Å, 1 V at 1.88 Å
O ×1 at 0.2454 0.0024 0.5917; neighbours 1 P at 1.54 Å, 1 V at 1.94 Å, 1 Mn at 2.26 Å
O ×1 at 0.9573 0.1926 0.2744; neighbours 1 P at 1.52 Å, 1 Cu at 2.00 Å, 1 Mn at 2.17 Å
O ×1 at 0.1912 0.6326 0.0107; neighbours 1 P at 1.55 Å, 1 V at 1.83 Å
O ×1 at 0.7971 0.3596 0.9827; neighbours 1 P at 1.49 Å, 1 Cu at 1.90 Å
O ×1 at 0.0477 0.8150 0.7382; neighbours 1 P at 1.54 Å, 1 V at 1.99 Å, 1 Mn at 2.24 Å
O ×1 at 0.7583 0.0268 0.4399; neighbours 1 P at 1.54 Å, 1 V at 2.05 Å, 1 Mn at 2.18 Å
O ×1 at 0.0389 0.6016 0.3919; neighbours 1 P at 1.47 Å, 1 Cu at 2.03 Å
O ×1 at 0.4168 0.6785 0.2387; neighbours 1 P at 1.54 Å, 1 V at 2.00 Å, 1 Mn at 2.25 Å
O ×1 at 0.0901 0.3126 0.0410; neighbours 1 P at 1.51 Å, 1 Cu at 2.09 Å, 1 Mn at 2.16 Å
O ×1 at 0.5567 0.8214 0.5817; neighbours 1 P at 1.54 Å, 1 V at 2.02 Å, 1 Mn at 2.19 Å
O ×1 at 0.3735 0.8041 0.8047; neighbours 1 P at 1.53 Å, 1 V at 1.87 Å
O ×1 at 0.7250 0.9301 0.9010; neighbours 1 P at 1.49 Å, 1 Mn at 2.10 Å, 1 Cu at 2.30 Å
O ×1 at 0.4751 0.5430 0.6533; neighbours 1 P at 1.54 Å, 1 V at 1.79 Å
O ×1 at 0.1087 0.1786 0.5111; neighbours 1 P at 1.53 Å, 1 V at 1.85 Å
O ×1 at 0.3329 0.4112 0.8856; neighbours 1 P at 1.52 Å, 1 V at 1.85 Å
Volume 428.0 Å³ per formula unit, formation energy -8273 kJ/mol